Crystal structures of CsNaMg14 (calculated, machine-learned potential, ±7 meV/atom)

A) P-6m2, 415.9 Å³ per formula unit, energy above the lowest 33 meV/atom
   Cs: 18 Mg at 3.34–4.66 Å
   Na: 12 Mg at 3.24–3.34 Å
   Mg: 10 to 12 Mg at 3.17–3.50 Å, 0 to 2 Na at 3.24–3.34 Å, 0 to 3 Cs at 3.34–4.66 Å
B) P1, 416.6 Å³ per formula unit, energy above the lowest 0 meV/atom
   Cs: 2 Na at 3.20 Å, 11 Mg at 3.36–3.86 Å
   Na: 2 Cs at 3.20 Å, 11 Mg at 3.33–3.76 Å
   Mg: 5 to 12 Mg at 3.03–3.49 Å, 0 to 2 Na at 3.33–3.76 Å, 0 to 2 Cs at 3.36–3.86 Å

---

Crystal structures of CsNaMg6

a) Cm, 254.7 Å³ per formula unit, relative energy 0 meV/atom
   Cs: 15 Mg at 3.71–4.39 Å, 3 Na at 4.20–4.25 Å, 2 Cs at 5.09 Å
   Na: 8 Mg at 3.34–3.68 Å, 3 Cs at 4.20–4.25 Å
   Mg: 6 Mg at 3.04–3.25 Å, 2 Na at 3.68 Å, 2 Cs at 3.71–3.86 Å
   Mg: 6 Mg at 3.18–3.32 Å, 2 Na at 3.52 Å, 3 Cs at 4.35–4.39 Å
   Mg: 8 Mg at 2.92–3.32 Å, 2 Cs at 3.76–3.80 Å
   Mg: 7 Mg at 2.99–3.32 Å, 4 Cs at 4.19–4.33 Å
   Mg: 5 Mg at 3.04–3.18 Å, 2 Na at 3.34 Å, 2 Cs at 4.16 Å
   Mg: 6 Mg at 2.92–3.24 Å, 2 Na at 3.40–3.45 Å, 2 Cs at 4.36 Å
b) Cm, 274.9 Å³ per formula unit, relative energy 26 meV/atom
   Cs: 10 Mg at 3.80–4.57 Å, 4 Na at 4.21–4.43 Å, 4 Cs at 4.83–5.96 Å
   Na: 5 Mg at 3.41–3.52 Å, 4 Cs at 4.21–4.43 Å
   Mg: 8 Mg at 2.99–3.25 Å, 1 Cs at 4.50 Å
   Mg: 10 Mg at 2.99–3.38 Å, 1 Na at 3.52 Å, 1 Cs at 4.41 Å
   Mg: 7 Mg at 2.96–3.38 Å, 2 Na at 3.42 Å, 1 Cs at 3.91 Å
   Mg: 7 Mg at 2.98–3.19 Å, 2 Na at 3.41 Å, 1 Cs at 4.38 Å
   Mg: 5 Mg at 3.05–3.30 Å, 4 Cs at 4.36–4.57 Å
   Mg: 7 Mg at 2.96–3.12 Å, 2 Cs at 3.80 Å

---

Crystal structures of CsNaMg6O7 (±2 kcal/mol)

a) P1, 202.4 Å³ per formula unit, relative energy 5.1 kcal/mol; a = 3.545 Å, b = 4.090 Å, c = 14.121 Å, α = 82.4 °, β = 85.9 °, γ = 90.0 °
   Cs: 7 O at 2.56–4.00 Å
   Na: 4 O at 2.28–2.60 Å
   Mg: 4 to 5 O at 1.94–2.15 Å
   O: 1 to 5 Mg at 1.94–2.15 Å, 0 to 4 Cs at 2.56–4.00 Å, 0 to 2 Na at 2.28–2.60 Å
b) Cm, 217.2 Å³ per formula unit, relative energy 55.8 kcal/mol; a = 8.462 Å, b = 8.169 Å, c = 6.285 Å, β = 90.8 °
   Cs: 11 O at 2.67–3.85 Å
   Na: 5 O at 2.06–2.68 Å
   Mg: 3 to 4 O at 1.87–2.09 Å
   O: 2 to 4 Mg at 1.87–2.09 Å, 0 to 1 Na at 2.06–2.68 Å, 0 to 2 Cs at 2.67–3.85 Å
c) P1, 199.9 Å³ per formula unit, relative energy 0.0 kcal/mol; a = 4.073 Å, b = 4.118 Å, c = 12.086 Å, α = 98.8 °, β = 93.7 °, γ = 90.0 °
   Cs: 5 O at 2.68–3.85 Å
   Na: 3 O at 2.09–2.28 Å
   Mg: 5 to 6 O at 2.00–2.40 Å
   O: 1 to 6 Mg at 2.00–2.40 Å, 0 to 2 Na at 2.09–2.28 Å, 0 to 2 Cs at 2.68–3.85 Å